Relaxed crystal structures (computed, from a machine-learned potential, ±5 kJ/mol per atom)

### BaH4O3
Space group P2_1/m (No. 11), 16 atoms in the conventional cell
Cell: a = 6.282 Å, b = 4.149 Å, c = 7.044 Å, β = 112.27 °
Ba ×2 at 0.3670 0.2500 0.2148; neighbours 10 O at 2.65–3.60 Å
H ×2 at 0.1276 0.7500 0.3970; neighbours 1 O at 0.96 Å
H ×2 at 0.7357 0.7500 0.3519; neighbours 1 O at 0.96 Å
H ×4 at 0.1706 0.5615 0.8311; neighbours 1 O at 1.00 Å
O ×2 at 0.1083 0.7500 0.8806; neighbours 2 H at 1.00 Å, 4 Ba at 2.80–3.60 Å
O ×2 at 0.2893 0.7500 0.4227; neighbours 1 H at 0.96 Å, 3 Ba at 2.65–2.69 Å
O ×2 at 0.6830 0.7500 0.2042; neighbours 1 H at 0.96 Å, 3 Ba at 2.85–2.89 Å
Volume 84.9 Å³ per formula unit, formation energy -1304 kJ/mol

### LiGdMo2O8
Space group P2/c (No. 13), 24 atoms in the conventional cell
Cell: a = 4.977 Å, b = 5.776 Å, c = 10.777 Å, β = 111.43 °
Li ×2 at 0.0000 0.7842 0.2500; neighbours 4 O at 2.05–2.07 Å
Gd ×2 at 0.5000 0.2803 0.2500; neighbours 8 O at 2.22–2.67 Å
Mo ×4 at 0.2655 0.8133 0.0241; neighbours 6 O at 1.75–2.36 Å
O ×4 at 0.1275 0.8929 0.5958; neighbours 2 Mo at 1.96–2.08 Å, 1 Gd at 2.22 Å
O ×4 at 0.3022 0.3764 0.4038; neighbours 1 Mo at 1.76 Å, 1 Gd at 2.28 Å
O ×4 at 0.3744 0.9278 0.3798; neighbours 2 Mo at 1.83–2.36 Å, 1 Li at 2.05 Å, 1 Gd at 2.67 Å
O ×4 at 0.2154 0.6256 0.1414; neighbours 1 Mo at 1.75 Å, 1 Li at 2.07 Å, 1 Gd at 2.48 Å
Volume 144.2 Å³ per formula unit, formation energy -2917 kJ/mol

### Rb2Cr2O7
Space group P-1 (No. 2), 44 atoms in the conventional cell
Cell: a = 7.548 Å, b = 7.654 Å, c = 13.398 Å, α = 81.57 °, β = 88.16 °, γ = 86.92 °
Rb ×2 at 0.8957 0.8824 0.8623; neighbours 8 O at 2.84–3.25 Å
Rb ×2 at 0.7712 0.6249 0.1546; neighbours 10 O at 2.86–3.59 Å
Rb ×2 at 0.4473 0.8039 0.6572; neighbours 10 O at 2.82–3.49 Å
Rb ×2 at 0.2181 0.7039 0.3661; neighbours 10 O at 2.86–3.67 Å
Cr ×2 at 0.7157 0.3967 0.8909; neighbours 4 O at 1.62–1.79 Å
Cr ×2 at 0.6429 0.1348 0.0864; neighbours 4 O at 1.61–1.78 Å
Cr ×2 at 0.9410 0.7536 0.6106; neighbours 4 O at 1.61–1.79 Å
Cr ×2 at 0.6997 0.7178 0.4146; neighbours 4 O at 1.62–1.78 Å
O ×2 at 0.5651 0.2752 0.9770; neighbours 2 Cr at 1.78 Å, 1 Rb at 3.13 Å
O ×2 at 0.5996 0.4994 0.7989; neighbours 1 Cr at 1.62 Å, 3 Rb at 2.99–3.13 Å
O ×2 at 0.8605 0.2594 0.8482; neighbours 1 Cr at 1.62 Å, 3 Rb at 2.86–2.96 Å
O ×2 at 0.8160 0.5327 0.9485; neighbours 1 Cr at 1.62 Å, 3 Rb at 2.84–3.59 Å
O ×2 at 0.4784 0.0471 0.1518; neighbours 1 Cr at 1.61 Å, 2 Rb at 2.85–3.03 Å
O ×2 at 0.7476 0.2528 0.1543; neighbours 1 Cr at 1.62 Å, 3 Rb at 2.85–2.87 Å
O ×2 at 0.7823 0.9839 0.0530; neighbours 1 Cr at 1.62 Å, 3 Rb at 2.87–3.00 Å
O ×2 at 0.8171 0.6450 0.5279; neighbours 2 Cr at 1.78 Å, 3 Rb at 2.86–3.67 Å
O ×2 at 0.9921 0.6042 0.7049; neighbours 1 Cr at 1.62 Å, 3 Rb at 2.95–3.25 Å
O ×2 at 0.8190 0.9111 0.6511; neighbours 1 Cr at 1.62 Å, 3 Rb at 2.88–2.96 Å
O ×2 at 0.1179 0.8292 0.5531; neighbours 1 Cr at 1.61 Å, 2 Rb at 2.87 Å
O ×2 at 0.6282 0.5456 0.3748; neighbours 1 Cr at 1.62 Å, 3 Rb at 2.86–3.26 Å
O ×2 at 0.8269 0.8227 0.3291; neighbours 1 Cr at 1.62 Å, 3 Rb at 3.02–3.46 Å
O ×2 at 0.5307 0.8449 0.4399; neighbours 1 Cr at 1.62 Å, 3 Rb at 2.82–2.93 Å
Volume 191.1 Å³ per formula unit, formation energy -2059 kJ/mol